# Crystal structures (computed, machine-learned potential, ±0.7 kcal/mol per atom)

Li3V2P3O12
Space group P-1 (No. 2), 80 atoms in the conventional cell
Cell: a = 10.035 Å, b = 10.060 Å, c = 10.075 Å, α = 109.53 °, β = 109.39 °, γ = 109.28 °
Li ×2 at 0.2507 0.6052 0.8976
Li ×2 at 0.1083 0.7514 0.3925
Li ×2 at 0.6472 0.7905 0.9004
Li ×2 at 0.7214 0.8602 0.6094
Li ×2 at 0.6151 0.8874 0.2508
Li ×2 at 0.8573 0.6064 0.7152
V ×1 at 0.5000 0.0000 0.0000
V ×1 at 0.0000 0.0000 0.0000
V ×1 at 0.5000 0.0000 0.5000
V ×1 at 0.5000 0.5000 0.0000
V ×1 at 0.0000 0.0000 0.5000
V ×1 at 0.0000 0.5000 0.0000
V ×1 at 0.5000 0.5000 0.5000
V ×1 at 0.0000 0.5000 0.5000
P ×2 at 0.1227 0.8734 0.7494
P ×2 at 0.3775 0.7515 0.6254
P ×2 at 0.1272 0.2508 0.8751
P ×2 at 0.2535 0.8765 0.1262
P ×2 at 0.2468 0.3732 0.6241
P ×2 at 0.3731 0.6235 0.2497
O ×2 at 0.1159 0.7025 0.9985
O ×2 at 0.1161 0.9063 0.6095
O ×2 at 0.0862 0.6983 0.7051
O ×2 at 0.0963 0.3933 0.8867
O ×2 at 0.4154 0.7959 0.8001
O ×2 at 0.0031 0.8854 0.2999
O ×2 at 0.3839 0.8917 0.5918
O ×2 at 0.7884 0.9929 0.8862
O ×2 at 0.1036 0.4047 0.6133
O ×2 at 0.3835 0.5022 0.7982
O ×2 at 0.2976 0.9154 0.3017
O ×2 at 0.2045 0.6109 0.4957
O ×2 at 0.3025 0.2931 0.9104
O ×2 at 0.8841 0.7958 0.9970
O ×2 at 0.5091 0.7092 0.6128
O ×2 at 0.5053 0.7972 0.3884
O ×2 at 0.9921 0.8847 0.7931
O ×2 at 0.5950 0.3864 0.8916
O ×2 at 0.6172 0.5061 0.7049
O ×2 at 0.1985 0.5896 0.2069
O ×2 at 0.2963 0.0041 0.8895
O ×2 at 0.2903 0.3849 0.4942
O ×2 at 0.2047 0.1985 0.5877
O ×2 at 0.3957 0.8846 0.0935
Volume 196.2 Å³ per formula unit, formation energy -1206 kcal/mol

---

Li5V3P8O29
Space group P1 (No. 1), 90 atoms in the conventional cell
Cell: a = 9.535 Å, b = 9.543 Å, c = 13.899 Å, α = 87.01 °, β = 88.94 °, γ = 60.48 °
Li: neighbours 4 to 5 O at 1.84–2.45 Å
V: neighbours 6 O at 1.76–2.04 Å
P: neighbours 4 O at 1.46–1.61 Å
O: neighbours 1 to 2 P at 1.46–1.61 Å, 0 to 3 Li at 1.84–2.45 Å, 0 to 1 V at 1.76–2.04 Å
Volume 549.5 Å³ per formula unit, formation energy -2576 kcal/mol

---

Li5V3P8O29
Space group P1 (No. 1), 90 atoms in the conventional cell
Cell: a = 9.534 Å, b = 9.575 Å, c = 14.081 Å, α = 90.08 °, β = 92.13 °, γ = 119.61 °
Li: neighbours 3 to 4 O at 1.80–2.38 Å
V: neighbours 6 O at 1.73–2.04 Å
P: neighbours 4 O at 1.46–1.62 Å
O: neighbours 1 to 2 P at 1.46–1.62 Å, 0 to 2 Li at 1.80–2.38 Å, 0 to 1 V at 1.73–2.04 Å
Volume 558.3 Å³ per formula unit, formation energy -2571 kcal/mol

---

Li7V3P8O29
Space group C2/c (No. 15), 188 atoms in the conventional cell
Cell: a = 16.524 Å, b = 9.611 Å, c = 13.768 Å, β = 91.14 °
Li ×8 at 0.4530 0.7869 0.5586
Li ×8 at 0.3857 0.7045 0.0609
Li ×8 at 0.1695 0.9246 0.5512
Li ×4 at 0.5000 0.5000 0.5000
V ×8 at 0.7773 0.7844 0.7398
V ×4 at 0.5000 0.9349 0.7500
P ×8 at 0.4525 0.7658 0.3393
P ×8 at 0.3930 0.6832 0.8468
P ×8 at 0.3262 0.9986 0.6334
P ×8 at 0.8443 0.9279 0.1564
O ×8 at 0.5022 0.7225 0.0693
O ×8 at 0.4600 0.7906 0.8413
O ×8 at 0.3902 0.6219 0.5704
O ×8 at 0.3688 0.6981 0.3361
O ×8 at 0.4481 0.9212 0.3254
O ×8 at 0.4068 0.9237 0.6472
O ×8 at 0.3388 0.8470 0.1636
O ×8 at 0.3102 0.7503 0.8490
O ×8 at 0.2840 0.9799 0.5381
O ×8 at 0.2330 0.8454 0.3271
O ×8 at 0.2671 0.9347 0.7115
O ×8 at 0.9001 0.9087 0.2513
O ×8 at 0.9048 0.9107 0.4332
O ×8 at 0.8302 0.9163 0.6473
O ×4 at 0.5000 0.7007 0.2500
Volume 546.5 Å³ per formula unit, formation energy -2786 kcal/mol

---

Li3V4P6O24
Space group P1 (No. 1), 37 atoms in the conventional cell
Cell: a = 8.339 Å, b = 8.393 Å, c = 8.404 Å, α = 60.77 °, β = 60.92 °, γ = 61.13 °
Li ×1 at 0.9635 0.5331 0.0009
Li ×1 at 0.3376 0.2581 0.1383
Li ×1 at 0.4866 0.9853 0.5314
V ×1 at 0.1397 0.6376 0.1419
V ×1 at 0.3530 0.8569 0.3625
V ×1 at 0.6447 0.1391 0.6375
V ×1 at 0.8615 0.3621 0.8585
P ×1 at 0.0417 0.2461 0.4631
P ×1 at 0.7494 0.9596 0.0377
P ×1 at 0.4667 0.5390 0.7444
P ×1 at 0.5409 0.4551 0.2471
P ×1 at 0.2511 0.0460 0.9597
P ×1 at 0.9546 0.7487 0.5424
O ×1 at 0.1235 0.8193 0.4901
O ×1 at 0.2085 0.8712 0.0075
O ×1 at 0.9966 0.6866 0.3831
O ×1 at 0.5809 0.9409 0.2303
O ×1 at 0.0555 0.4045 0.2657
O ×1 at 0.4369 0.7362 0.5870
O ×1 at 0.2828 0.5292 0.9192
O ×1 at 0.6837 0.0004 0.8767
O ×1 at 0.0781 0.2341 0.9384
O ×1 at 0.4838 0.6297 0.3004
O ×1 at 0.7612 0.9108 0.5640
O ×1 at 0.3833 0.4653 0.1965
O ×1 at 0.6330 0.5083 0.7997
O ×1 at 0.2430 0.0895 0.4384
O ×1 at 0.5200 0.3785 0.6741
O ×1 at 0.9169 0.7706 0.0482
O ×1 at 0.3037 0.0347 0.1179
O ×1 at 0.7328 0.4517 0.0795
O ×1 at 0.5731 0.2637 0.4123
O ×1 at 0.9514 0.5868 0.7358
O ×1 at 0.4119 0.0717 0.7625
O ×1 at 0.0012 0.3095 0.6232
O ×1 at 0.7992 0.1292 0.0015
O ×1 at 0.8873 0.1695 0.5075
Volume 424.7 Å³ per formula unit, formation energy -2169 kcal/mol

---

LiVP2O7
Space group P-1 (No. 2), 22 atoms in the conventional cell
Cell: a = 5.691 Å, b = 7.043 Å, c = 7.068 Å, α = 75.46 °, β = 67.13 °, γ = 84.43 °
Li ×2 at 0.9078 0.3525 0.1780
V ×2 at 0.7070 0.1945 0.8986
P ×2 at 0.2210 0.1894 0.7663
P ×2 at 0.3379 0.3533 0.3163
O ×2 at 0.9781 0.9517 0.2162
O ×2 at 0.4046 0.0848 0.8710
O ×2 at 0.3956 0.2664 0.5285
O ×2 at 0.1060 0.2651 0.3315
O ×2 at 0.0643 0.3508 0.8661
O ×2 at 0.5880 0.3020 0.1499
O ×2 at 0.6670 0.4253 0.7057
Volume 126.4 Å³ per formula unit, formation energy -641 kcal/mol